Relaxed crystal structures (computed, from a machine-learned potential, ±0.05 eV/atom)

### CoH16C4N2Cl4
Space group P2_1/c (No. 14), 108 atoms in the conventional cell
Cell: a = 8.280 Å, b = 11.376 Å, c = 15.426 Å, β = 122.27 °
Co ×4 at 0.2471 0.8010 0.4167; neighbours 4 Cl at 2.25–2.29 Å
H ×4 at 0.3735 0.9235 0.1922; neighbours 1 C at 1.09 Å
H ×4 at 0.2481 0.4855 0.7324; neighbours 1 C at 1.08 Å
H ×4 at 0.5486 0.0842 0.3692; neighbours 1 N at 1.03 Å
H ×4 at 0.0464 0.3289 0.4804; neighbours 1 C at 1.09 Å
H ×4 at 0.9644 0.6858 0.0690; neighbours 1 C at 1.09 Å
H ×4 at 0.0994 0.6982 0.6545; neighbours 1 C at 1.09 Å
H ×4 at 0.8191 0.7389 0.6555; neighbours 1 N at 1.03 Å
H ×4 at 0.4714 0.4402 0.1247; neighbours 1 N at 1.02 Å
H ×4 at 0.9172 0.9604 0.1842; neighbours 1 C at 1.09 Å
H ×4 at 0.7246 0.9036 0.3083; neighbours 1 C at 1.09 Å
H ×4 at 0.1578 0.4947 0.0811; neighbours 1 C at 1.09 Å
H ×4 at 0.3205 0.2810 0.4705; neighbours 1 N at 1.03 Å
H ×4 at 0.3863 0.4199 0.6884; neighbours 1 C at 1.09 Å
H ×4 at 0.7812 0.9845 0.0491; neighbours 1 C at 1.09 Å
H ×4 at 0.6634 0.5518 0.6142; neighbours 1 C at 1.09 Å
H ×4 at 0.7377 0.4411 0.7946; neighbours 1 C at 1.09 Å
C ×4 at 0.6253 0.5055 0.2713; neighbours 3 H at 1.08 Å, 1 N at 1.48 Å
C ×4 at 0.2747 0.0105 0.6607; neighbours 3 H at 1.09 Å, 1 N at 1.48 Å
C ×4 at 0.2093 0.0656 0.8882; neighbours 3 H at 1.09 Å, 1 N at 1.48 Å
C ×4 at 0.0326 0.2794 0.4165; neighbours 3 H at 1.09 Å, 1 N at 1.48 Å
N ×4 at 0.5435 0.4943 0.8346; neighbours 2 H at 1.02 Å, 2 C at 1.48 Å
N ×4 at 0.8044 0.8076 0.0944; neighbours 2 H at 1.03 Å, 2 C at 1.48 Å
Cl ×4 at 0.0446 0.2192 0.1789; neighbours 1 Co at 2.25 Å
Cl ×4 at 0.3953 0.7653 0.0812; neighbours 1 Co at 2.28 Å
Cl ×4 at 0.5542 0.2581 0.6364; neighbours 1 Co at 2.29 Å
Cl ×4 at 0.2243 0.5002 0.9103; neighbours 1 Co at 2.27 Å
Volume 307.1 Å³ per formula unit, formation energy -0.448 eV/atom

### Sr2H3I
Space group P-3m1 (No. 164), 6 atoms in the conventional cell
Cell: a = 4.187 Å, c = 7.586 Å
Sr ×2 at 0.6667 0.3333 0.1793; neighbours 7 H at 2.43–2.77 Å, 3 I at 3.43 Å
H ×1 at 0.0000 0.0000 0.0000; neighbours 6 Sr at 2.77 Å
H ×2 at 0.6667 0.3333 0.8549; neighbours 4 Sr at 2.43–2.46 Å
I ×1 at 0.0000 0.0000 0.5000; neighbours 6 Sr at 3.43 Å
Volume 115.2 Å³ per formula unit, formation energy -1.003 eV/atom
Same arrangement of atoms: Ca2H3Br

### CdN4Br6
Space group P-1 (No. 2), 22 atoms in the conventional cell
Cell: a = 7.973 Å, b = 8.101 Å, c = 8.732 Å, α = 66.47 °, β = 84.93 °, γ = 83.43 °
Cd ×1 at 0.5000 0.5000 0.5000; neighbours 6 N at 2.29–2.52 Å
Cd ×1 at 0.0000 0.0000 0.0000; neighbours 2 N at 2.13 Å, 4 Br at 2.97–3.17 Å
Br ×2 at 0.8633 0.4061 0.2307; neighbours 1 N at 1.85 Å
Br ×2 at 0.2421 0.9171 0.3172; neighbours 2 N at 1.74–1.89 Å
Br ×2 at 0.3476 0.1714 0.8588; neighbours 1 N at 1.93 Å, 1 Cd at 3.17 Å
Br ×2 at 0.7776 0.3414 0.8596; neighbours 1 N at 1.88 Å, 1 Cd at 2.97 Å
Br ×2 at 0.8292 0.7459 0.4695; neighbours 1 N at 1.92 Å
Br ×2 at 0.4147 0.8458 0.7016; neighbours 1 N at 1.85 Å
N ×2 at 0.0928 0.0687 0.1867; neighbours 1 Br at 1.74 Å, 1 Cd at 2.13 Å
N ×2 at 0.3628 0.6267 0.7063; neighbours 2 Br at 1.85 Å, 1 Cd at 2.52 Å
N ×2 at 0.7468 0.3285 0.6536; neighbours 2 Br at 1.88 Å, 1 Cd at 2.44 Å
N ×2 at 0.6131 0.7735 0.3772; neighbours 2 Br at 1.92 Å, 1 Cd at 2.29 Å
Volume 256.6 Å³ per formula unit, formation energy 1.066 eV/atom

* * *

Relaxed crystal structure (±0.7 kcal/mol per atom)

Cu2HgI4
Space group P1 (No. 1), 14 atoms in the conventional cell
Cell: a = 6.071 Å, b = 6.084 Å, c = 12.030 Å, α = 90.47 °, β = 90.51 °, γ = 90.04 °
Cu ×1 at 0.5009 0.2942 0.0002; neighbours 4 I at 2.60–2.67 Å
Cu ×1 at 0.4894 0.8487 0.9996; neighbours 4 I at 2.66–2.73 Å
Cu ×1 at 0.4721 0.3301 0.5002; neighbours 4 I at 2.67–2.73 Å
Cu ×1 at 0.0276 0.3207 0.4996; neighbours 4 I at 2.59–2.66 Å
Hg ×1 at 0.5196 0.8188 0.4999; neighbours 4 I at 2.77–2.83 Å
Hg ×1 at 0.0044 0.8017 0.0004; neighbours 4 I at 2.77–2.83 Å
I ×1 at 0.7648 0.5438 0.6357; neighbours 2 Cu at 2.66–2.72 Å, 1 Hg at 2.77 Å
I ×1 at 0.7189 0.5696 0.1345; neighbours 2 Cu at 2.66–2.73 Å, 1 Hg at 2.77 Å
I ×1 at 0.7476 0.0761 0.8627; neighbours 2 Cu at 2.60–2.68 Å, 1 Hg at 2.82 Å
I ×1 at 0.7533 0.1027 0.3655; neighbours 2 Cu at 2.66–2.73 Å, 1 Hg at 2.77 Å
I ×1 at 0.2421 0.0732 0.6375; neighbours 2 Cu at 2.59–2.68 Å, 1 Hg at 2.83 Å
I ×1 at 0.2789 0.5577 0.8634; neighbours 2 Cu at 2.67–2.71 Å, 1 Hg at 2.78 Å
I ×1 at 0.2501 0.0888 0.1395; neighbours 2 Cu at 2.60–2.66 Å, 1 Hg at 2.83 Å
I ×1 at 0.2305 0.5739 0.3613; neighbours 2 Cu at 2.60–2.67 Å, 1 Hg at 2.83 Å
Volume 222.2 Å³ per formula unit, formation energy -52 kcal/mol